# Crystal structures (calculated, machine-learned potential, ±1.2 kcal/mol per atom)

### ZrTiO4
Space group P2_12_12 (No. 18), 12 atoms in the conventional cell
Cell: a = 4.713 Å, b = 5.080 Å, c = 5.622 Å
Zr ×2 at 0.5000 0.5000 0.9228; neighbours 6 O at 2.02–2.20 Å
Ti ×2 at 0.5000 0.0000 0.5698; neighbours 6 O at 1.88–2.05 Å
O ×4 at 0.2391 0.1769 0.3740; neighbours 2 Ti at 1.88–2.02 Å, 1 Zr at 2.20 Å
O ×4 at 0.7829 0.3393 0.1500; neighbours 2 Zr at 2.02–2.05 Å, 1 Ti at 2.05 Å
Volume 67.3 Å³ per formula unit, formation energy -482 kcal/mol

### HfTiTc2
Space group Fm-3m (No. 225), 16 atoms in the conventional cell
Cell: a = 6.336 Å
Hf ×4 at 0.0000 0.0000 0.5000; neighbours 8 Tc at 2.74 Å, 6 Ti at 3.17 Å
Ti ×4 at 0.0000 0.5000 0.5000; neighbours 8 Tc at 2.74 Å, 6 Hf at 3.17 Å
Tc ×8 at 0.2500 0.7500 0.7500; neighbours 4 Ti at 2.74 Å, 4 Hf at 2.74 Å, 6 Tc at 3.17 Å
Volume 63.6 Å³ per formula unit, formation energy -41 kcal/mol
Same arrangement of atoms: LiAu2Zn, RuCoGa2, OsRhAl2, TiMnIr2

### AlH30B3N6
Space group Pbcn (No. 60), 320 atoms in the conventional cell
Cell: a = 13.081 Å, b = 14.991 Å, c = 12.828 Å
Al ×8 at 0.2789 0.3700 0.4305; neighbours 6 N at 2.01–2.03 Å
B ×8 at 0.4597 0.1626 0.5823; neighbours 4 H at 1.22 Å
B ×8 at 0.8940 0.9100 0.3865; neighbours 4 H at 1.22 Å
B ×8 at 0.7910 0.6222 0.2348; neighbours 4 H at 1.22 Å
H ×8 at 0.4032 0.9244 0.4811; neighbours 1 N at 1.02 Å
H ×8 at 0.8236 0.5376 0.4323; neighbours 1 N at 1.02 Å
H ×8 at 0.3343 0.0119 0.4556; neighbours 1 N at 1.02 Å
H ×8 at 0.3769 0.7675 0.4612; neighbours 1 N at 1.02 Å
H ×8 at 0.7983 0.7512 0.4437; neighbours 1 N at 1.02 Å
H ×8 at 0.2766 0.7051 0.4428; neighbours 1 N at 1.02 Å
H ×8 at 0.9074 0.0766 0.4286; neighbours 1 N at 1.02 Å
H ×8 at 0.8982 0.1852 0.4218; neighbours 1 N at 1.02 Å
H ×8 at 0.8120 0.1214 0.3695; neighbours 1 N at 1.02 Å
H ×8 at 0.3766 0.2638 0.3025; neighbours 1 N at 1.02 Å
H ×8 at 0.4592 0.3226 0.3682; neighbours 1 N at 1.02 Å
H ×8 at 0.4045 0.2373 0.4209; neighbours 1 N at 1.02 Å
H ×8 at 0.3631 0.5241 0.4416; neighbours 1 N at 1.02 Å
H ×8 at 0.4245 0.4678 0.3533; neighbours 1 N at 1.02 Å
H ×8 at 0.3151 0.5140 0.3250; neighbours 1 N at 1.02 Å
H ×8 at 0.2638 0.8915 0.2322; neighbours 1 N at 1.02 Å
H ×8 at 0.8043 0.2953 0.2292; neighbours 1 N at 1.02 Å
H ×8 at 0.3716 0.8829 0.2949; neighbours 1 N at 1.02 Å
H ×8 at 0.3673 0.1733 0.5776; neighbours 1 B at 1.22 Å
H ×8 at 0.9788 0.4056 0.3689; neighbours 1 B at 1.22 Å
H ×8 at 0.9996 0.2733 0.3740; neighbours 1 B at 1.23 Å
H ×8 at 0.4931 0.1562 0.4932; neighbours 1 B at 1.23 Å
H ×8 at 0.8061 0.9296 0.4089; neighbours 1 B at 1.22 Å
H ×8 at 0.9451 0.9037 0.4662; neighbours 1 B at 1.23 Å
H ×8 at 0.8948 0.8382 0.3416; neighbours 1 B at 1.22 Å
H ×8 at 0.9304 0.9673 0.3297; neighbours 1 B at 1.22 Å
H ×8 at 0.3358 0.1109 0.3474; neighbours 1 B at 1.22 Å
H ×8 at 0.7776 0.5500 0.2776; neighbours 1 B at 1.22 Å
H ×8 at 0.8407 0.6699 0.2933; neighbours 1 B at 1.22 Å
H ×8 at 0.7931 0.1562 0.2182; neighbours 1 B at 1.23 Å
N ×8 at 0.3314 0.9506 0.4899; neighbours 3 H at 1.02 Å, 1 Al at 2.03 Å
N ×8 at 0.3008 0.7621 0.4785; neighbours 3 H at 1.02 Å, 1 Al at 2.02 Å
N ×8 at 0.8571 0.1281 0.4340; neighbours 3 H at 1.02 Å, 1 Al at 2.02 Å
N ×8 at 0.3904 0.2909 0.3739; neighbours 3 H at 1.02 Å, 1 Al at 2.01 Å
N ×8 at 0.3531 0.4798 0.3819; neighbours 3 H at 1.02 Å, 1 Al at 2.01 Å
N ×8 at 0.2981 0.8602 0.2936; neighbours 3 H at 1.02 Å, 1 Al at 2.03 Å
Volume 314.5 Å³ per formula unit, formation energy -302 kcal/mol

### Li3VTe4O12
Space group P1 (No. 1), 20 atoms in the conventional cell
Cell: a = 5.575 Å, b = 6.164 Å, c = 7.788 Å, α = 93.59 °, β = 92.10 °, γ = 99.57 °
Li ×1 at 0.4407 0.0036 0.7705; neighbours 4 O at 1.88–2.46 Å
Li ×1 at 0.0076 0.3998 0.7819; neighbours 5 O at 1.91–2.22 Å
Li ×1 at 0.4452 0.9800 0.2914; neighbours 5 O at 1.95–2.47 Å
V ×1 at 0.0059 0.3727 0.2862; neighbours 6 O at 1.66–2.33 Å
Te ×1 at 0.0038 0.9711 0.9932; neighbours 4 O at 1.83–2.20 Å
Te ×1 at 0.4913 0.5017 0.5046; neighbours 3 O at 1.88–2.00 Å
Te ×1 at 0.9281 0.0089 0.5206; neighbours 4 O at 1.86–2.16 Å
Te ×1 at 0.5588 0.5034 0.9483; neighbours 3 O at 1.82–1.97 Å
O ×1 at 0.3252 0.2257 0.4109; neighbours 1 Te at 1.89 Å, 1 Li at 1.95 Å, 1 V at 2.33 Å
O ×1 at 0.1021 0.0698 0.7761; neighbours 2 Te at 1.90–2.16 Å, 2 Li at 2.00–2.18 Å
O ×1 at 0.2966 0.8918 0.0514; neighbours 1 Te at 1.83 Å, 2 Li at 2.02–2.46 Å
O ×1 at 0.2483 0.6212 0.3870; neighbours 1 Te at 1.88 Å, 1 V at 1.97 Å, 1 Li at 2.47 Å
O ×1 at 0.8506 0.6619 0.8638; neighbours 2 Te at 1.91–2.13 Å, 1 Li at 2.04 Å
O ×1 at 0.3571 0.5242 0.7381; neighbours 2 Te at 1.97–2.00 Å, 1 Li at 2.02 Å
O ×1 at 0.7998 0.5284 0.2404; neighbours 1 V at 1.66 Å
O ×1 at 0.1267 0.3175 0.0885; neighbours 1 V at 1.74 Å, 1 Te at 2.20 Å
O ×1 at 0.9239 0.3168 0.5440; neighbours 1 Te at 1.90 Å, 1 Li at 1.91 Å, 1 V at 2.11 Å
O ×1 at 0.6546 0.2451 0.8783; neighbours 1 Te at 1.82 Å, 2 Li at 1.88–2.22 Å
O ×1 at 0.8266 0.0870 0.2796; neighbours 1 V at 1.87 Å, 1 Te at 2.05 Å, 1 Li at 2.13 Å
O ×1 at 0.6069 0.9104 0.5746; neighbours 1 Te at 1.86 Å, 2 Li at 1.92–2.44 Å
Volume 263.1 Å³ per formula unit, formation energy -740 kcal/mol

### Pr23Ir7Cd4
Space group P6_3mc (No. 186), 68 atoms in the conventional cell
Cell: a = 9.917 Å, c = 22.304 Å
Pr ×6 at 0.4126 0.2063 0.2200; neighbours 3 Ir at 2.85–3.66 Å, 10 Pr at 3.60–3.78 Å, 2 Cd at 3.61 Å
Pr ×6 at 0.5870 0.7935 0.4467; neighbours 2 Ir at 2.82–2.85 Å, 2 Cd at 3.60 Å, 10 Pr at 3.65–3.77 Å
Pr ×6 at 0.4156 0.2078 0.4907; neighbours 1 Cd at 3.35 Å, 11 Pr at 3.55–4.06 Å, 2 Ir at 3.55 Å
Pr ×6 at 0.7445 0.8723 0.1375; neighbours 4 Ir at 2.87–3.54 Å, 1 Cd at 3.37 Å, 10 Pr at 3.49–3.85 Å
Pr ×6 at 0.9175 0.4588 0.3553; neighbours 2 Cd at 3.39 Å, 2 Ir at 3.41–3.58 Å, 10 Pr at 3.52–3.73 Å
Pr ×2 at 0.0000 0.0000 0.4954; neighbours 3 Ir at 2.89 Å, 3 Cd at 3.48 Å, 9 Pr at 3.57–3.85 Å
Pr ×6 at 0.9196 0.4598 0.0846; neighbours 3 Ir at 2.92–2.98 Å, 11 Pr at 3.72–3.80 Å
Pr ×6 at 0.5967 0.7984 0.2830; neighbours 3 Ir at 2.89 Å, 3 Cd at 3.48–3.53 Å, 9 Pr at 3.49–3.92 Å
Pr ×2 at 0.3333 0.6667 0.1448; neighbours 3 Ir at 2.90 Å, 12 Pr at 3.53–4.06 Å
Cd ×2 at 0.0000 0.0000 0.2520; neighbours 3 Cd at 3.06 Å, 9 Pr at 3.37–3.61 Å
Cd ×6 at 0.2120 0.1060 0.3624; neighbours 3 Cd at 3.06–3.15 Å, 9 Pr at 3.35–3.61 Å
Ir ×6 at 0.0405 0.5203 0.2100; neighbours 9 Pr at 2.85–3.54 Å
Ir ×2 at 0.3333 0.6667 0.3640; neighbours 9 Pr at 2.85–3.58 Å
Ir ×6 at 0.2864 0.1432 0.0632; neighbours 9 Pr at 2.82–3.66 Å
Volume 949.8 Å³ per formula unit, formation energy -364 kcal/mol
Same arrangement of atoms: Mg4Nd23Ru7, Pr23Ru7Cd4, Mg4Nd23Pt7, Nd23Rh7Cd4

### InO3
Space group P1 (No. 1), 16 atoms in the conventional cell
Cell: a = 5.829 Å, b = 5.889 Å, c = 6.215 Å, α = 102.60 °, β = 108.65 °, γ = 108.41 °
In ×1 at 0.9806 0.4923 0.8299; neighbours 9 O at 2.21–2.60 Å
In ×1 at 0.6805 0.1990 0.2006; neighbours 7 O at 2.12–2.45 Å
In ×1 at 0.3164 0.4830 0.4772; neighbours 7 O at 2.08–2.67 Å
In ×1 at 0.9736 0.8307 0.4654; neighbours 8 O at 2.10–2.97 Å
O ×1 at 0.8583 0.0964 0.9255; neighbours 1 O at 1.29 Å, 2 In at 2.33–2.47 Å
O ×1 at 0.2504 0.9576 0.1158; neighbours 1 O at 1.34 Å, 2 In at 2.27–2.55 Å
O ×1 at 0.9036 0.9050 0.8339; neighbours 1 O at 1.29 Å, 2 In at 2.42–2.60 Å
O ×1 at 0.1874 0.0644 0.2886; neighbours 1 O at 1.34 Å, 2 In at 2.24–2.26 Å
O ×1 at 0.3974 0.5591 0.0951; neighbours 1 O at 1.33 Å, 2 In at 2.31–2.67 Å
O ×1 at 0.5468 0.3823 0.7833; neighbours 1 O at 1.32 Å, 2 In at 2.27–2.31 Å
O ×1 at 0.6124 0.7523 0.1252; neighbours 1 O at 1.33 Å, 2 In at 2.29–2.45 Å
O ×1 at 0.4165 0.2681 0.8964; neighbours 1 O at 1.32 Å, 2 In at 2.23–2.97 Å
O ×1 at 0.6820 0.5003 0.4764; neighbours 4 In at 2.10–2.35 Å
O ×1 at 0.2441 0.7379 0.7063; neighbours 3 In at 2.08–2.21 Å
O ×1 at 0.9504 0.1953 0.5216; neighbours 4 In at 2.12–2.41 Å
O ×1 at 0.9997 0.5222 0.2045; neighbours 4 In at 2.18–2.26 Å
Volume 44.8 Å³ per formula unit, formation energy -77 kcal/mol

### LiMnP2O7
Space group P2_1 (No. 4), 22 atoms in the conventional cell
Cell: a = 4.708 Å, b = 8.126 Å, c = 7.017 Å, β = 109.48 °
Li ×2 at 0.8243 0.8804 0.8231; neighbours 4 O at 1.94–2.01 Å
Mn ×2 at 0.2117 0.7433 0.2270; neighbours 6 O at 1.89–2.15 Å
P ×2 at 0.7924 0.9539 0.4073; neighbours 4 O at 1.50–1.60 Å
P ×2 at 0.5954 0.5643 0.9861; neighbours 4 O at 1.50–1.60 Å
O ×2 at 0.3767 0.5688 0.1039; neighbours 1 P at 1.52 Å, 1 Mn at 1.95 Å, 1 Li at 1.96 Å
O ×2 at 0.1338 0.5349 0.3903; neighbours 1 P at 1.50 Å, 1 Li at 2.01 Å, 1 Mn at 2.14 Å
O ×2 at 0.4013 0.5870 0.7525; neighbours 2 P at 1.60 Å
O ×2 at 0.8080 0.7114 0.0268; neighbours 1 P at 1.52 Å, 1 Mn at 1.97 Å, 1 Li at 2.00 Å
O ×2 at 0.0709 0.9168 0.3519; neighbours 1 P at 1.52 Å, 1 Mn at 1.89 Å
O ×2 at 0.7545 0.4016 0.0102; neighbours 1 P at 1.50 Å, 1 Li at 1.94 Å, 1 Mn at 2.15 Å
O ×2 at 0.6053 0.7988 0.3948; neighbours 1 P at 1.52 Å, 1 Mn at 1.89 Å
Volume 126.5 Å³ per formula unit, formation energy -627 kcal/mol

### Sr3LaNb3O12
Space group R3 (No. 146), 57 atoms in the conventional cell
Cell: a = 5.643 Å, c = 27.117 Å
Sr ×3 at 0.3333 0.6667 0.8067; neighbours 12 O at 2.53–3.23 Å
Sr ×3 at 0.0000 0.0000 0.8593; neighbours 12 O at 2.52–3.25 Å
Sr ×3 at 0.3333 0.6667 0.9524; neighbours 12 O at 2.54–3.12 Å
La ×3 at 0.0000 0.0000 0.7130; neighbours 12 O at 2.47–3.18 Å
Nb ×3 at 0.6667 0.3333 0.7573; neighbours 6 O at 1.87–2.15 Å
Nb ×3 at 0.6667 0.3333 0.9086; neighbours 6 O at 1.85–2.19 Å
Nb ×3 at 0.0000 0.0000 0.9986; neighbours 6 O at 1.95–2.02 Å
O ×9 at 0.3279 0.2270 0.7862; neighbours 1 Nb at 1.87 Å, 3 Sr at 2.53–3.23 Å, 1 La at 2.58 Å
O ×9 at 0.9994 0.4359 0.8790; neighbours 1 Nb at 1.85 Å, 4 Sr at 2.52–3.23 Å
O ×9 at 0.3376 0.2205 0.9621; neighbours 2 Nb at 1.95–2.19 Å, 3 Sr at 2.54–3.25 Å, 1 La at 2.81 Å
O ×9 at 0.9997 0.4372 0.7073; neighbours 2 Nb at 2.02–2.15 Å, 2 La at 2.47–3.18 Å, 2 Sr at 2.91–3.17 Å
Volume 249.3 Å³ per formula unit, formation energy -1445 kcal/mol


# Crystal structures (±0.07 eV per atom)

ZrTiC2
Space group P4/mmm (No. 123), 4 atoms in the conventional cell
Cell: a = 3.205 Å, c = 4.509 Å
Zr ×1 at 0.0000 0.0000 0.0000; neighbours 6 C at 2.25 Å, 8 Ti at 3.20 Å, 4 Zr at 3.21 Å
Ti ×1 at 0.5000 0.5000 0.5000; neighbours 6 C at 2.25 Å, 8 Zr at 3.20 Å, 4 Ti at 3.21 Å
C ×1 at 0.5000 0.5000 0.0000; neighbours 2 Ti at 2.25 Å, 4 Zr at 2.27 Å
C ×1 at 0.0000 0.0000 0.5000; neighbours 2 Zr at 2.25 Å, 4 Ti at 2.27 Å
Volume 46.3 Å³ per formula unit, formation energy −3.47 eV per formula unit

Ho4US7
Space group Cm (No. 8), 24 atoms in the conventional cell
Cell: a = 12.812 Å, b = 3.785 Å, c = 11.539 Å, β = 104.86 °
Ho ×2 at 0.8004 0.5000 0.1867; neighbours 7 S at 2.71–2.92 Å
Ho ×2 at 0.6981 0.0000 0.8122; neighbours 7 S at 2.71–2.93 Å
Ho ×2 at 0.9993 0.0000 0.9979; neighbours 6 S at 2.65–2.73 Å
Ho ×2 at 0.8863 0.0000 0.5806; neighbours 6 S at 2.65–2.80 Å
U ×2 at 0.6141 0.5000 0.4212; neighbours 6 S at 2.73–2.84 Å
S ×2 at 0.7613 0.5000 0.6518; neighbours 4 Ho at 2.74–2.90 Å, 1 U at 2.84 Å
S ×2 at 0.7463 0.0000 0.3503; neighbours 2 U at 2.80 Å, 3 Ho at 2.80–2.88 Å
S ×2 at 0.6571 0.0000 0.0503; neighbours 5 Ho at 2.72–2.93 Å
S ×2 at 0.8409 0.5000 0.9494; neighbours 5 Ho at 2.73–2.92 Å
S ×2 at 0.9561 0.0000 0.2112; neighbours 3 Ho at 2.66–2.71 Å, 1 U at 2.73 Å
S ×2 at 0.5425 0.5000 0.7849; neighbours 4 Ho at 2.65–2.71 Å
S ×2 at 0.9973 0.5000 0.5035; neighbours 2 Ho at 2.65 Å, 2 U at 2.73 Å
Volume 270.4 Å³ per formula unit, formation energy −27.08 eV per formula unit

LaUAl4
Space group F-43m (No. 216), 24 atoms in the conventional cell
Cell: a = 7.954 Å
La ×4 at 0.2500 0.2500 0.7500; neighbours 12 Al at 3.30 Å, 4 U at 3.44 Å
U ×4 at 0.0000 0.5000 0.5000; neighbours 12 Al at 3.30 Å, 4 La at 3.44 Å
Al ×16 at 0.8742 0.3742 0.8742; neighbours 6 Al at 2.79–2.83 Å, 3 U at 3.30 Å, 3 La at 3.30 Å
Volume 125.8 Å³ per formula unit, formation energy −2.18 eV per formula unit

LuScPd2
Space group Fm-3m (No. 225), 16 atoms in the conventional cell
Cell: a = 6.680 Å
Lu ×4 at 0.5000 0.5000 0.5000; neighbours 8 Pd at 2.89 Å, 6 Sc at 3.34 Å
Sc ×4 at 0.5000 0.5000 0.0000; neighbours 8 Pd at 2.89 Å, 6 Lu at 3.34 Å
Pd ×8 at 0.7500 0.2500 0.7500; neighbours 4 Sc at 2.89 Å, 4 Lu at 2.89 Å, 6 Pd at 3.34 Å
Volume 74.5 Å³ per formula unit, formation energy −3.70 eV per formula unit